# FeNi3 polymorphs (computed, ±0.6 kcal/mol)

A) R-3m, 43.8 Å³ per formula unit, energy above the lowest 7.5 kcal/mol
   Fe: 6 Fe at 2.49 Å, 6 Ni at 2.50 Å
   Ni: 9 Ni at 2.49 Å, 3 Fe at 2.50 Å
   Ni: 12 Ni at 2.49 Å
B) Pm-3m, 43.9 Å³ per formula unit, energy above the lowest 0.0 kcal/mol
   Fe: 12 Ni at 2.50 Å, 6 Fe at 3.53 Å
   Ni: 8 Ni at 2.50 Å, 4 Fe at 2.50 Å
C) I4/mmm, 43.9 Å³ per formula unit, energy above the lowest 1.7 kcal/mol
   Fe: 12 Ni at 2.49 Å, 4 Fe at 3.53 Å
   Ni: 4 Fe at 2.49 Å, 8 Ni at 2.49 Å
   Ni: 8 Ni at 2.49 Å, 4 Fe at 2.49 Å